Relaxed crystal structures (calculated, ±3 kJ/mol per atom)

Sm3HoS4
Space group R-3m (No. 166), 24 atoms in the conventional cell
Cell: a = 3.978 Å, c = 39.167 Å
Sm ×6 at 0.3333 0.6667 0.9181
Sm ×3 at 0.6667 0.3333 0.8333
Ho ×3 at 0.3333 0.6667 0.6667
S ×6 at 0.6667 0.3333 0.7051
S ×6 at 0.3333 0.6667 0.7910
Volume 178.9 Å³ per formula unit, formation energy −1834 kJ/mol

SrHo2S4
Space group Pnma (No. 62), 28 atoms in the conventional cell
Cell: a = 11.860 Å, b = 3.971 Å, c = 14.221 Å
Sr ×4 at 0.2569 0.2500 0.3394
Ho ×4 at 0.9303 0.2500 0.3893
Ho ×4 at 0.9192 0.2500 0.8982
S ×4 at 0.7082 0.2500 0.8244
S ×4 at 0.6304 0.2500 0.5253
S ×4 at 0.5212 0.2500 0.2840
S ×4 at 0.9154 0.2500 0.5785
Volume 167.4 Å³ per formula unit, formation energy −1664 kJ/mol

ZnHo2S4
Space group Pnma (No. 62), 28 atoms in the conventional cell
Cell: a = 13.421 Å, b = 7.826 Å, c = 6.271 Å
Ho ×4 at 0.5000 0.5000 0.5000
Ho ×4 at 0.2690 0.7500 0.9927
Zn ×4 at 0.0938 0.7500 0.4128
S ×8 at 0.1692 0.5136 0.2408
S ×4 at 0.0910 0.7500 0.7771
S ×4 at 0.9312 0.7500 0.2570
Volume 164.7 Å³ per formula unit, formation energy −1347 kJ/mol